Relaxed crystal structures (computed, machine-learned potential, ±3 kJ/mol per atom)

Ce2Sb2Se5
Space group P2_1/c (No. 14), 36 atoms in the conventional cell
Cell: a = 15.898 Å, b = 5.871 Å, c = 11.762 Å, β = 111.70 °
Ce ×4 at 0.1625 0.2490 0.8310; neighbours 7 Se at 2.98–3.19 Å
Ce ×4 at 0.6150 0.7435 0.3077; neighbours 6 Se at 2.81–3.08 Å
Sb ×4 at 0.9283 0.1846 0.9642; neighbours 2 Se at 2.80 Å
Sb ×4 at 0.6206 0.2484 0.5607; neighbours 5 Se at 2.54–2.97 Å
Se ×4 at 0.4068 0.7561 0.7025; neighbours 3 Ce at 2.95–3.08 Å, 2 Sb at 2.96 Å
Se ×4 at 0.0001 0.0007 0.3457; neighbours 2 Sb at 2.80 Å, 2 Ce at 3.03 Å
Se ×4 at 0.1946 0.2482 0.0971; neighbours 3 Ce at 2.81–2.98 Å
Se ×4 at 0.3786 0.2522 0.4390; neighbours 2 Sb at 2.93 Å, 3 Ce at 2.94–3.19 Å
Se ×4 at 0.7925 0.2512 0.1467; neighbours 1 Sb at 2.54 Å, 2 Ce at 3.01 Å
Volume 255.0 Å³ per formula unit, formation energy -1050 kJ/mol

CeSbTe
Space group P4/nmm (No. 129), 6 atoms in the conventional cell, origin choice 2
Cell: a = 4.327 Å, c = 9.434 Å
Ce ×2 at 0.7500 0.7500 0.7250; neighbours 5 Te at 3.20–3.31 Å, 4 Sb at 3.38 Å, 4 Ce at 4.33 Å
Sb ×2 at 0.2500 0.7500 0.0000; neighbours 4 Sb at 3.06 Å, 4 Ce at 3.38 Å
Te ×2 at 0.7500 0.7500 0.3741; neighbours 5 Ce at 3.20–3.31 Å
Volume 88.3 Å³ per formula unit, formation energy -415 kJ/mol

Ce2SbTe
Space group P4/mmm (No. 123), 4 atoms in the conventional cell
Cell: a = 4.500 Å, c = 6.359 Å
Ce ×1 at 0.5000 0.5000 0.0000; neighbours 2 Sb at 3.18 Å, 4 Te at 3.18 Å, 12 Ce at 4.50 Å
Ce ×1 at 0.0000 0.0000 0.5000; neighbours 2 Te at 3.18 Å, 4 Sb at 3.18 Å, 12 Ce at 4.50 Å
Sb ×1 at 0.5000 0.5000 0.5000; neighbours 6 Ce at 3.18 Å
Te ×1 at 0.0000 0.0000 0.0000; neighbours 6 Ce at 3.18 Å
Volume 128.8 Å³ per formula unit, formation energy -616 kJ/mol

* * *

Relaxed crystal structures (±1.2 kcal/mol per atom)

Ce4Zn3Sb8
Space group P-4m2 (No. 115), 15 atoms in the conventional cell
Cell: a = 4.363 Å, c = 20.446 Å
Ce ×2 at 0.0000 0.5000 0.1224; neighbours 9 Sb at 3.23–4.04 Å, 2 Zn at 3.32 Å, 4 Ce at 4.36 Å
Ce ×2 at 0.0000 0.5000 0.6367; neighbours 8 Sb at 3.25–3.28 Å, 4 Zn at 3.55 Å, 4 Ce at 4.36 Å
Zn ×1 at 0.5000 0.5000 0.5000; neighbours 4 Sb at 2.76 Å, 4 Ce at 3.55 Å
Zn ×1 at 0.0000 0.0000 0.0000; neighbours 4 Sb at 2.67 Å, 4 Ce at 3.32 Å
Zn ×1 at 0.0000 0.0000 0.5000; neighbours 4 Sb at 2.76 Å, 4 Ce at 3.55 Å
Sb ×2 at 0.0000 0.5000 0.4171; neighbours 4 Zn at 2.76 Å, 4 Ce at 3.28 Å
Sb ×2 at 0.0000 0.5000 0.9247; neighbours 2 Zn at 2.67 Å, 5 Ce at 3.23–4.04 Å
Sb ×2 at 0.5000 0.5000 0.2455; neighbours 4 Sb at 3.08 Å, 4 Ce at 3.25–3.33 Å
Sb ×2 at 0.0000 0.0000 0.2454; neighbours 4 Sb at 3.08 Å, 4 Ce at 3.25–3.33 Å
Volume 389.1 Å³ per formula unit, formation energy -289 kcal/mol

CeSe2
Space group P1 (No. 1), 48 atoms in the conventional cell
Cell: a = 7.849 Å, b = 11.258 Å, c = 17.637 Å, α = 72.00 °, β = 89.48 °, γ = 70.98 °
Ce ×1 at 0.2376 0.2304 0.4291; neighbours 8 Se at 2.85–3.49 Å
Ce ×1 at 0.6264 0.7222 0.6418; neighbours 8 Se at 2.79–3.38 Å
Ce ×1 at 0.9141 0.6619 0.2700; neighbours 8 Se at 2.87–3.62 Å
Ce ×1 at 0.4362 0.3369 0.7272; neighbours 9 Se at 2.91–3.95 Å
Ce ×1 at 0.2737 0.7701 0.0568; neighbours 8 Se at 2.89–3.63 Å
Ce ×1 at 0.0058 0.2339 0.8469; neighbours 7 Se at 2.87–3.15 Å
Ce ×1 at 0.5647 0.3744 0.2351; neighbours 8 Se at 2.90–3.47 Å
Ce ×1 at 0.0860 0.6490 0.7892; neighbours 8 Se at 2.83–4.04 Å
Ce ×1 at 0.5755 0.4551 0.4542; neighbours 9 Se at 2.90–3.57 Å
Ce ×1 at 0.0274 0.5186 0.5393; neighbours 8 Se at 2.85–3.34 Å
Ce ×1 at 0.6933 0.9452 0.3923; neighbours 7 Se at 2.90–3.16 Å
Ce ×1 at 0.7433 0.0660 0.5964; neighbours 7 Se at 2.93–3.21 Å
Ce ×1 at 0.8410 0.0541 0.1286; neighbours 6 Se at 2.85–3.17 Å
Ce ×1 at 0.6870 0.9509 0.8900; neighbours 8 Se at 2.92–3.53 Å
Ce ×1 at 0.9188 0.5659 0.0565; neighbours 8 Se at 2.93–3.33 Å
Ce ×1 at 0.5419 0.4480 0.9709; neighbours 7 Se at 2.83–3.27 Å
Se ×1 at 0.8997 0.3622 0.3216; neighbours 1 Se at 2.40 Å, 4 Ce at 2.94–3.57 Å
Se ×1 at 0.4957 0.5653 0.7896; neighbours 1 Se at 2.38 Å, 4 Ce at 3.03–3.25 Å
Se ×1 at 0.1055 0.4186 0.2273; neighbours 1 Se at 2.40 Å, 4 Ce at 2.98–3.49 Å
Se ×1 at 0.8024 0.1394 0.7515; neighbours 4 Ce at 2.94–3.17 Å
Se ×1 at 0.6015 0.6600 0.1732; neighbours 1 Se at 2.43 Å, 4 Ce at 2.97–3.33 Å
Se ×1 at 0.3322 0.7974 0.7427; neighbours 1 Se at 2.38 Å, 2 Ce at 2.90–2.97 Å
Se ×1 at 0.2016 0.5112 0.3972; neighbours 1 Se at 2.83 Å, 4 Ce at 2.85–2.95 Å
Se ×1 at 0.6509 0.4735 0.6124; neighbours 1 Se at 2.41 Å, 4 Ce at 2.94–3.34 Å
Se ×1 at 0.9450 0.2660 0.5374; neighbours 4 Ce at 2.98–3.12 Å
Se ×1 at 0.3438 0.6251 0.5749; neighbours 1 Se at 2.41 Å, 4 Ce at 3.15–3.42 Å
Se ×1 at 0.3268 0.0500 0.3146; neighbours 1 Se at 2.36 Å, 2 Ce at 2.90–3.21 Å
Se ×1 at 0.4507 0.9726 0.5308; neighbours 4 Ce at 2.79–3.18 Å
Se ×1 at 0.9805 0.8902 0.2893; neighbours 3 Ce at 2.85–2.91 Å
Se ×1 at 0.3388 0.1001 0.7935; neighbours 3 Ce at 2.87–2.92 Å
Se ×1 at 0.3112 0.4890 0.0916; neighbours 4 Ce at 2.83–2.95 Å
Se ×1 at 0.9241 0.4789 0.9089; neighbours 1 Se at 2.40 Å, 4 Ce at 2.96–3.27 Å
Se ×1 at 0.5750 0.7058 0.9531; neighbours 4 Ce at 2.92–3.05 Å
Se ×1 at 0.2417 0.3622 0.9137; neighbours 1 Se at 2.40 Å, 4 Ce at 3.10–3.67 Å
Se ×1 at 0.2312 0.9983 0.1124; neighbours 1 Se at 2.42 Å, 2 Ce at 2.94 Å
Se ×1 at 0.2914 0.0307 0.9739; neighbours 1 Se at 2.42 Å, 3 Ce at 2.89–3.40 Å
Se ×1 at 0.5075 0.1341 0.2198; neighbours 1 Se at 2.36 Å, 3 Ce at 2.97–3.16 Å
Se ×1 at 0.7424 0.8519 0.7422; neighbours 4 Ce at 2.83–3.11 Å
Se ×1 at 0.6281 0.2123 0.4078; neighbours 5 Ce at 2.98–3.21 Å
Se ×1 at 0.9286 0.8032 0.5513; neighbours 5 Ce at 3.04–4.04 Å
Se ×1 at 0.7147 0.6737 0.4118; neighbours 4 Ce at 2.90–3.00 Å
Se ×1 at 0.3966 0.2815 0.5785; neighbours 5 Ce at 2.92–3.21 Å
Se ×1 at 0.3925 0.6174 0.2720; neighbours 2 Se at 2.43–2.83 Å, 4 Ce at 2.90–3.63 Å
Se ×1 at 0.0206 0.4672 0.7118; neighbours 5 Ce at 2.92–3.38 Å
Se ×1 at 0.8075 0.3252 0.1127; neighbours 4 Ce at 2.90–2.99 Å
Se ×1 at 0.0622 0.7519 0.9227; neighbours 4 Ce at 2.91–3.11 Å
Se ×1 at 0.8809 0.8146 0.0914; neighbours 5 Ce at 2.89–3.53 Å
Se ×1 at 0.6965 0.1881 0.9443; neighbours 5 Ce at 2.96–3.95 Å
Volume 87.1 Å³ per formula unit, formation energy -122 kcal/mol

CeSe2
Space group P1 (No. 1), 48 atoms in the conventional cell
Cell: a = 5.551 Å, b = 16.067 Å, c = 16.485 Å, α = 89.48 °, β = 87.88 °, γ = 87.00 °
Ce ×1 at 0.1138 0.6715 0.4943; neighbours 8 Se at 2.89–3.17 Å
Ce ×1 at 0.1670 0.3265 0.4909; neighbours 8 Se at 2.89–3.16 Å
Ce ×1 at 0.1454 0.1147 0.9947; neighbours 9 Se at 2.92–3.26 Å
Ce ×1 at 0.6247 0.8162 0.9935; neighbours 8 Se at 2.78–3.93 Å
Ce ×1 at 0.6655 0.1912 0.6754; neighbours 7 Se at 2.90–3.07 Å
Ce ×1 at 0.6189 0.7968 0.3148; neighbours 8 Se at 2.89–3.32 Å
Ce ×1 at 0.0844 0.6791 0.7937; neighbours 6 Se at 2.93–3.15 Å
Ce ×1 at 0.1869 0.3151 0.1951; neighbours 7 Se at 2.90–3.17 Å
Ce ×1 at 0.6542 0.4971 0.3196; neighbours 8 Se at 2.91–3.19 Å
Ce ×1 at 0.6201 0.4940 0.6591; neighbours 8 Se at 2.83–3.17 Å
Ce ×1 at 0.6433 0.9973 0.1814; neighbours 8 Se at 2.85–3.02 Å
Ce ×1 at 0.6907 0.9967 0.8278; neighbours 9 Se at 2.89–3.29 Å
Ce ×1 at 0.5682 0.8341 0.6550; neighbours 7 Se at 2.93–3.27 Å
Ce ×1 at 0.7028 0.1588 0.3518; neighbours 7 Se at 2.81–3.13 Å
Ce ×1 at 0.1335 0.3282 0.8176; neighbours 7 Se at 2.90–3.16 Å
Ce ×1 at 0.1477 0.6682 0.1599; neighbours 7 Se at 2.92–3.14 Å
Se ×1 at 0.6271 0.5810 0.4863; neighbours 1 Se at 2.59 Å, 4 Ce at 3.07–3.16 Å
Se ×1 at 0.6512 0.4193 0.4904; neighbours 1 Se at 2.59 Å, 4 Ce at 3.04–3.16 Å
Se ×1 at 0.4602 0.2480 0.0503; neighbours 1 Se at 2.39 Å, 2 Ce at 2.96–3.00 Å
Se ×1 at 0.6540 0.0193 0.0073; neighbours 5 Ce at 2.89–3.29 Å
Se ×1 at 0.1469 0.4972 0.4100; neighbours 1 Se at 2.63 Å, 4 Ce at 3.04–3.16 Å
Se ×1 at 0.1299 0.4994 0.5699; neighbours 1 Se at 2.63 Å, 4 Ce at 3.02–3.15 Å
Se ×1 at 0.1347 0.0373 0.1554; neighbours 1 Se at 2.38 Å, 3 Ce at 2.85–2.92 Å
Se ×1 at 0.1916 0.9349 0.9162; neighbours 1 Se at 2.37 Å, 5 Ce at 3.17–3.93 Å
Se ×1 at 0.6753 0.3264 0.2607; neighbours 4 Ce at 2.91–3.07 Å
Se ×1 at 0.5867 0.6563 0.7251; neighbours 4 Ce at 2.83–3.07 Å
Se ×1 at 0.3649 0.8448 0.1531; neighbours 2 Se at 2.71–2.85 Å, 4 Ce at 2.98–3.14 Å
Se ×1 at 0.4021 0.1595 0.8386; neighbours 2 Se at 2.75–2.80 Å, 4 Ce at 3.00–3.07 Å
Se ×1 at 0.0823 0.7750 0.6395; neighbours 4 Ce at 2.92–2.96 Å
Se ×1 at 0.1972 0.2155 0.3489; neighbours 4 Ce at 2.91–2.99 Å
Se ×1 at 0.9070 0.1601 0.8386; neighbours 2 Se at 2.75–2.80 Å, 4 Ce at 2.95–3.07 Å
Se ×1 at 0.8787 0.8376 0.1496; neighbours 2 Se at 2.71–2.85 Å, 4 Ce at 2.86–3.11 Å
Se ×1 at 0.8827 0.1613 0.1699; neighbours 1 Se at 2.38 Å, 4 Ce at 3.01–3.26 Å
Se ×1 at 0.7140 0.8165 0.8264; neighbours 4 Ce at 2.78–2.98 Å
Se ×1 at 0.1250 0.7332 0.3294; neighbours 4 Ce at 2.89–2.99 Å
Se ×1 at 0.1594 0.2564 0.6527; neighbours 4 Ce at 2.89–2.99 Å
Se ×1 at 0.2108 0.9519 0.7733; neighbours 1 Se at 2.37 Å, 3 Ce at 2.97–3.27 Å
Se ×1 at 0.4365 0.9933 0.3511; neighbours 1 Se at 2.37 Å, 3 Ce at 2.99–3.32 Å
Se ×1 at 0.6334 0.3537 0.7715; neighbours 4 Ce at 2.90–3.06 Å
Se ×1 at 0.6459 0.6423 0.2094; neighbours 4 Ce at 2.92–3.04 Å
Se ×1 at 0.1631 0.4928 0.2261; neighbours 4 Ce at 2.90–3.19 Å
Se ×1 at 0.1088 0.5021 0.7514; neighbours 4 Ce at 2.93–3.17 Å
Se ×1 at 0.8625 0.9694 0.3451; neighbours 1 Se at 2.37 Å, 3 Ce at 3.02–3.20 Å
Se ×1 at 0.6889 0.0124 0.6499; neighbours 3 Ce at 2.90–2.98 Å
Se ×1 at 0.6014 0.7659 0.4878; neighbours 4 Ce at 2.89–3.17 Å
Se ×1 at 0.6799 0.2367 0.5042; neighbours 4 Ce at 2.81–3.14 Å
Se ×1 at 0.0812 0.3068 0.0078; neighbours 1 Se at 2.39 Å, 3 Ce at 3.10–3.17 Å
Se ×1 at 0.1495 0.7085 0.9798; neighbours 4 Ce at 3.03–3.31 Å
Volume 91.7 Å³ per formula unit, formation energy -121 kcal/mol

CeSe
Space group Pm-3m (No. 221), 2 atoms in the conventional cell
Cell: a = 3.632 Å
Ce ×1 at 0.5000 0.5000 0.5000; neighbours 8 Se at 3.14 Å
Se ×1 at 0.0000 0.0000 0.0000; neighbours 8 Ce at 3.14 Å
Volume 47.9 Å³ per formula unit, formation energy -91 kcal/mol